Rb2KJBr6 in Fm-3m (No. 225): J = Ga, In and Tl (computed, machine-learned potential, ±3 kJ/mol per atom)

compound   a (Å)   J–Br distance (Å)  energy of formation (kJ/mol)
Rb2KGaBr6  11.060  2.51               -1494
Rb2KInBr6  11.320  2.64               -1526
Rb2KTlBr6  11.419  2.69               -1335


Rb2KQF6 in Fm-3m (No. 225): Q = Ga, In and Tl (±0.7 kcal/mol per atom)

compound  a (Å)  volume per formula unit (Å³)  Q–F distance (Å)  formation energy from the elements (kcal/mol)
Rb2KGaF6  8.732  166.4                         1.88              -713
Rb2KInF6  9.053  185.5                         2.05              -684
Rb2KTlF6  9.190  194.1                         2.13              -600


Rb2KTlG6 in Fm-3m (No. 225): G = F, Br and I (±0.03 eV/atom)

Rb2KTlF6: a 9.190 Å; volume per formula unit 194.1 Å³; G–Tl distance 2.13 Å; formation energy -2.602 eV/atom. Rb2KTlBr6: a 11.419 Å; volume per formula unit 372.2 Å³; G–Tl distance 2.69 Å; formation energy -1.383 eV/atom. Rb2KTlI6: a 12.315 Å; volume per formula unit 466.9 Å³; G–Tl distance 2.92 Å; formation energy -1.044 eV/atom.


Rb2TlRF6 in Fm-3m (No. 225): R = As, Sb and Bi (±3 kJ/mol per atom)

| compound | a (Å) | R–F distance (Å) | formation energy from the elements (kJ/mol) |
| --- | --- | --- | --- |
| Rb2TlAsF6 | 9.237 | 2.03 | -2250 |
| Rb2TlSbF6 | 9.532 | 2.17 | -2324 |
| Rb2TlBiF6 | 9.646 | 2.23 | -2316 |


Rb2LiRCl6 in Fm-3m (No. 225): R = Ce, Nd, Sm, Eu, Gd, Tb, Ho, Er, Tm and Yb (±0.03 eV per atom)

- Rb2LiCeCl6: a 10.445 Å, volume per formula unit 284.9 Å³, R–Cl distance 2.71 Å, energy of formation -24.13 eV per formula unit
- Rb2LiNdCl6: a 10.376 Å, volume per formula unit 279.3 Å³, R–Cl distance 2.68 Å, energy of formation -24.09 eV per formula unit
- Rb2LiSmCl6: a 10.328 Å, volume per formula unit 275.4 Å³, R–Cl distance 2.65 Å, energy of formation -24.14 eV per formula unit
- Rb2LiEuCl6: a 10.310 Å, volume per formula unit 273.9 Å³, R–Cl distance 2.64 Å, energy of formation -23.22 eV per formula unit
- Rb2LiGdCl6: a 10.292 Å, volume per formula unit 272.5 Å³, R–Cl distance 2.63 Å, energy of formation -24.16 eV per formula unit
- Rb2LiTbCl6: a 10.263 Å, volume per formula unit 270.2 Å³, R–Cl distance 2.62 Å, energy of formation -24.26 eV per formula unit
- Rb2LiHoCl6: a 10.219 Å, volume per formula unit 266.8 Å³, R–Cl distance 2.59 Å, energy of formation -24.41 eV per formula unit
- Rb2LiErCl6: a 10.203 Å, volume per formula unit 265.6 Å³, R–Cl distance 2.59 Å, energy of formation -24.46 eV per formula unit
- Rb2LiTmCl6: a 10.182 Å, volume per formula unit 263.9 Å³, R–Cl distance 2.58 Å, energy of formation -24.41 eV per formula unit
- Rb2LiYbCl6: a 10.164 Å, volume per formula unit 262.5 Å³, R–Cl distance 2.57 Å, energy of formation -23.72 eV per formula unit


Rb2LiBiL6 in Fm-3m (No. 225): L = Cl, Br and I (±0.7 kcal/mol per atom)

| compound | a (Å) | energy of formation (kcal/mol) |
| --- | --- | --- |
| Rb2LiBiCl6 | 10.342 | -406 |
| Rb2LiBiBr6 | 10.927 | -332 |
| Rb2LiBiI6 | 11.811 | -251 |